Crystal structures (calculated, machine-learned potential, ±0.05 eV/atom)

### Na2Zr12B2I5Cl23
Space group Pc (No. 7), 88 atoms in the conventional cell
Cell: a = 13.081 Å, b = 13.283 Å, c = 13.076 Å, β = 90.05 °
Na ×2; neighbours 6 Cl at 2.76–2.88 Å, 1 I at 3.45 Å
Na ×2; neighbours 5 Cl at 2.71–2.93 Å, 2 I at 3.14–3.43 Å
Zr ×2; neighbours 1 B at 2.30 Å, 3 Cl at 2.50–2.58 Å, 2 I at 2.90–3.15 Å
Zr ×2; neighbours 1 B at 2.29 Å, 4 Cl at 2.50–2.56 Å, 1 I at 3.19 Å
Zr ×2; neighbours 1 B at 2.28 Å, 4 Cl at 2.52–2.55 Å, 1 I at 3.10 Å
Zr ×2; neighbours 1 B at 2.28 Å, 4 Cl at 2.53–2.54 Å, 1 I at 3.09 Å
Zr ×2; neighbours 1 B at 2.29 Å, 4 Cl at 2.51–2.56 Å, 1 I at 3.15 Å
Zr ×2; neighbours 1 B at 2.29 Å, 4 Cl at 2.50–2.58 Å, 1 I at 3.11 Å
Zr ×2; neighbours 1 B at 2.29 Å, 4 Cl at 2.50–2.55 Å, 1 I at 3.20 Å
Zr ×2; neighbours 1 B at 2.29 Å, 4 Cl at 2.50–2.58 Å, 1 I at 3.17 Å
Zr ×2; neighbours 1 B at 2.29 Å, 4 Cl at 2.52–2.55 Å, 1 I at 3.17 Å
Zr ×2; neighbours 1 B at 2.29 Å, 4 Cl at 2.52–2.56 Å, 1 I at 3.21 Å
Zr ×2; neighbours 1 B at 2.30 Å, 3 Cl at 2.52–2.58 Å, 2 I at 2.85–3.13 Å
Zr ×2; neighbours 1 B at 2.30 Å, 4 Cl at 2.51–2.55 Å, 1 I at 3.14 Å
B ×2; neighbours 6 Zr at 2.28–2.30 Å
B ×2; neighbours 6 Zr at 2.28 Å
I ×2; neighbours 3 Zr at 3.09–3.19 Å
I ×2; neighbours 3 Zr at 3.10–3.15 Å
I ×2; neighbours 3 Zr at 3.17–3.21 Å, 1 Na at 3.43 Å
I ×2; neighbours 3 Zr at 3.13–3.17 Å, 1 Na at 3.45 Å
I ×2; neighbours 2 Zr at 2.85–2.90 Å, 1 Na at 3.14 Å
Cl ×2; neighbours 2 Zr at 2.52 Å
Cl ×2; neighbours 2 Zr at 2.52 Å
Cl ×2; neighbours 2 Zr at 2.51–2.55 Å
Cl ×2; neighbours 2 Zr at 2.50 Å
Cl ×2; neighbours 2 Zr at 2.50–2.54 Å
Cl ×2; neighbours 2 Zr at 2.52 Å
Cl ×2; neighbours 2 Zr at 2.52 Å
Cl ×2; neighbours 2 Zr at 2.50–2.53 Å
Cl ×2; neighbours 2 Zr at 2.51 Å
Cl ×2; neighbours 2 Zr at 2.50–2.54 Å
Cl ×2; neighbours 2 Zr at 2.50–2.53 Å
Cl ×2; neighbours 2 Zr at 2.52 Å
Cl ×2; neighbours 2 Zr at 2.55–2.58 Å, 1 Na at 2.85 Å
Cl ×2; neighbours 2 Zr at 2.52–2.56 Å, 1 Na at 2.77 Å
Cl ×2; neighbours 2 Zr at 2.55 Å, 1 Na at 2.86 Å
Cl ×2; neighbours 2 Zr at 2.54 Å, 1 Na at 2.71 Å
Cl ×2; neighbours 2 Zr at 2.54 Å, 1 Na at 2.79 Å
Cl ×2; neighbours 2 Zr at 2.55–2.58 Å, 1 Na at 2.88 Å
Cl ×2; neighbours 2 Zr at 2.54–2.58 Å, 1 Na at 2.93 Å
Cl ×2; neighbours 2 Zr at 2.54–2.55 Å, 1 Na at 2.76 Å
Cl ×2; neighbours 2 Zr at 2.53–2.55 Å, 1 Na at 2.78 Å
Cl ×2; neighbours 2 Zr at 2.56–2.58 Å, 1 Na at 2.89 Å
Cl ×2; neighbours 2 Zr at 2.52–2.56 Å, 1 Na at 2.82 Å
Volume 1135.9 Å³ per formula unit, formation energy -1.880 eV/atom

### Sr2Ti2O5
Space group Cm (No. 8), 18 atoms in the conventional cell
Cell: a = 7.938 Å, b = 7.577 Å, c = 3.892 Å, β = 90.01 °
Sr ×2; neighbours 10 O at 2.59–2.91 Å
Sr ×2; neighbours 10 O at 2.56–2.80 Å
Ti ×4; neighbours 5 O at 1.86–2.11 Å
O ×4; neighbours 2 Ti at 1.86–2.11 Å, 4 Sr at 2.68–2.77 Å
O ×4; neighbours 2 Ti at 1.89–2.03 Å, 4 Sr at 2.59–2.90 Å
O ×2; neighbours 2 Ti at 1.95 Å, 4 Sr at 2.56–2.91 Å
Volume 117.1 Å³ per formula unit, formation energy -3.164 eV/atom

### MgHg2Sb4O12
Space group Fmm2 (No. 42), 76 atoms in the conventional cell
Cell: a = 6.733 Å, b = 6.878 Å, c = 21.720 Å
Mg ×4; neighbours 4 O at 1.94–2.00 Å
Hg ×4; neighbours 4 O at 2.13–2.34 Å
Hg ×4; neighbours 6 O at 2.24–2.29 Å
Sb ×4; neighbours 6 O at 1.96–2.03 Å
Sb ×4; neighbours 6 O at 1.99 Å
Sb ×4; neighbours 6 O at 1.98–2.00 Å
Sb ×4; neighbours 4 O at 1.94–2.12 Å
O ×8; neighbours 2 Sb at 1.99–2.03 Å, 1 Hg at 2.24 Å
O ×8; neighbours 2 Sb at 1.99–2.12 Å, 1 Mg at 2.00 Å
O ×8; neighbours 2 Sb at 1.99 Å, 1 Hg at 2.34 Å
O ×8; neighbours 2 Sb at 1.96–2.00 Å, 1 Hg at 2.24 Å
O ×8; neighbours 2 Sb at 1.94–2.00 Å, 1 Hg at 2.29 Å
O ×8; neighbours 1 Mg at 1.94 Å, 1 Sb at 1.98 Å, 1 Hg at 2.13 Å
Volume 251.4 Å³ per formula unit, formation energy -1.423 eV/atom

### ScCu4In
Space group F-43m (No. 216), 24 atoms in the conventional cell
Cell: a = 7.018 Å
Sc ×4; neighbours 12 Cu at 2.91 Å, 4 In at 3.04 Å
In ×4; neighbours 12 Cu at 2.91 Å, 4 Sc at 3.04 Å
Cu ×16; neighbours 6 Cu at 2.48 Å, 3 Sc at 2.91 Å, 3 In at 2.91 Å
Volume 86.4 Å³ per formula unit, formation energy -0.295 eV/atom

### LiV2C4O12
Space group P1 (No. 1), 19 atoms in the conventional cell
Cell: a = 5.160 Å, b = 6.192 Å, c = 7.995 Å, α = 84.54 °, β = 74.85 °, γ = 69.41 °
Li ×1; neighbours 4 O at 1.92–2.04 Å
V ×1; neighbours 6 O at 1.88–2.03 Å, 2 C at 2.35–2.41 Å
V ×1; neighbours 6 O at 1.93–2.14 Å, 1 C at 2.35 Å
C ×1; neighbours 3 O at 1.26–1.32 Å, 1 V at 2.35 Å
C ×1; neighbours 3 O at 1.26–1.31 Å, 1 V at 2.35 Å
C ×1; neighbours 3 O at 1.25–1.30 Å, 1 V at 2.41 Å
C ×1; neighbours 3 O at 1.27–1.29 Å
O ×1; neighbours 1 C at 1.32 Å, 1 V at 1.89 Å, 1 Li at 2.01 Å
O ×1; neighbours 1 C at 1.31 Å, 1 V at 1.91 Å
O ×1; neighbours 1 C at 1.28 Å, 1 V at 1.98 Å
O ×1; neighbours 1 C at 1.26 Å, 1 V at 2.06 Å
O ×1; neighbours 1 C at 1.27 Å, 1 V at 1.99 Å
O ×1; neighbours 1 C at 1.26 Å, 1 V at 1.93 Å
O ×1; neighbours 1 C at 1.25 Å, 1 V at 1.95 Å
O ×1; neighbours 1 C at 1.29 Å, 1 V at 2.03 Å, 1 Li at 2.04 Å
O ×1; neighbours 1 C at 1.29 Å, 1 Li at 1.92 Å, 1 V at 2.06 Å
O ×1; neighbours 1 C at 1.27 Å, 1 Li at 1.92 Å, 1 V at 2.14 Å
O ×1; neighbours 1 C at 1.30 Å, 1 V at 1.97 Å
O ×1; neighbours 1 C at 1.29 Å, 1 V at 1.88 Å
Volume 230.8 Å³ per formula unit, formation energy -1.755 eV/atom

### CdHo2Se4
Space group R3m (No. 160), 210 atoms in the conventional cell
Cell: a = 8.275 Å, c = 99.845 Å
Ho ×3; neighbours 4 Se at 2.69–2.70 Å
Ho ×9; neighbours 6 Se at 2.82–2.86 Å
Ho ×3; neighbours 4 Se at 2.69–2.71 Å
Ho ×9; neighbours 6 Se at 2.81–2.86 Å
Ho ×3; neighbours 4 Se at 2.69–2.72 Å
Ho ×9; neighbours 6 Se at 2.81–2.86 Å
Ho ×9; neighbours 6 Se at 2.83 Å
Ho ×3; neighbours 6 Se at 2.82–2.85 Å
Ho ×9; neighbours 6 Se at 2.83–2.84 Å
Ho ×3; neighbours 6 Se at 2.83–2.85 Å
Cd ×3; neighbours 4 Se at 2.64–2.67 Å
Cd ×3; neighbours 4 Se at 2.63–2.68 Å
Cd ×3; neighbours 6 Se at 2.78–2.86 Å
Cd ×3; neighbours 4 Se at 2.63–2.69 Å
Cd ×3; neighbours 6 Se at 2.79–2.85 Å
Cd ×3; neighbours 4 Se at 2.65 Å
Cd ×3; neighbours 6 Se at 2.78–2.85 Å
Cd ×3; neighbours 4 Se at 2.66–2.67 Å
Cd ×3; neighbours 4 Se at 2.66 Å
Cd ×3; neighbours 4 Se at 2.63–2.67 Å
Se ×9; neighbours 2 Cd at 2.64–2.78 Å, 2 Ho at 2.82 Å
Se ×3; neighbours 1 Cd at 2.68 Å, 3 Ho at 2.83 Å
Se ×9; neighbours 3 Ho at 2.69–2.84 Å, 1 Cd at 2.85 Å
Se ×9; neighbours 2 Cd at 2.63–2.79 Å, 2 Ho at 2.81 Å
Se ×3; neighbours 4 Ho at 2.70–2.86 Å
Se ×3; neighbours 1 Cd at 2.69 Å, 3 Ho at 2.83 Å
Se ×9; neighbours 2 Cd at 2.63–2.78 Å, 2 Ho at 2.81 Å
Se ×9; neighbours 3 Ho at 2.69–2.84 Å, 1 Cd at 2.85 Å
Se ×3; neighbours 4 Ho at 2.71–2.86 Å
Se ×3; neighbours 1 Cd at 2.65 Å, 3 Ho at 2.83 Å
Se ×9; neighbours 1 Cd at 2.66 Å, 3 Ho at 2.82–2.85 Å
Se ×9; neighbours 1 Cd at 2.66 Å, 3 Ho at 2.83–2.85 Å
Se ×3; neighbours 4 Ho at 2.72–2.86 Å
Se ×3; neighbours 1 Cd at 2.63 Å, 3 Ho at 2.84 Å
Se ×9; neighbours 1 Cd at 2.66 Å, 3 Ho at 2.83 Å
Se ×9; neighbours 1 Cd at 2.67 Å, 3 Ho at 2.84 Å
Se ×3; neighbours 1 Cd at 2.67 Å, 3 Ho at 2.84 Å
Se ×3; neighbours 1 Cd at 2.67 Å, 3 Ho at 2.84 Å
Se ×9; neighbours 3 Ho at 2.69–2.83 Å, 1 Cd at 2.86 Å
Se ×3; neighbours 1 Cd at 2.66 Å, 3 Ho at 2.84 Å
Volume 197.4 Å³ per formula unit, formation energy -1.708 eV/atom